Crystal structure (computed, ±0.7 kcal/mol per atom)

FeNb4V3Se20
Space group Pm (No. 6), 28 atoms in the conventional cell
Cell: a = 9.172 Å, b = 3.445 Å, c = 18.472 Å, β = 93.35 °
Nb ×1; neighbours 8 Se at 2.62–2.72 Å
Nb ×1; neighbours 8 Se at 2.62–2.74 Å
Nb ×1; neighbours 8 Se at 2.63–2.76 Å
Nb ×1; neighbours 8 Se at 2.62–2.72 Å
V ×1; neighbours 6 Se at 2.43–2.59 Å
V ×1; neighbours 6 Se at 2.42–2.60 Å
V ×1; neighbours 6 Se at 2.32–2.65 Å
Fe ×1; neighbours 6 Se at 2.35–2.47 Å
Se ×1; neighbours 1 Se at 2.35 Å, 2 Nb at 2.65 Å
Se ×1; neighbours 1 Se at 2.34 Å, 2 Nb at 2.65 Å
Se ×1; neighbours 1 Se at 2.35 Å, 2 Nb at 2.65 Å
Se ×1; neighbours 1 Se at 2.34 Å, 2 Nb at 2.65 Å
Se ×1; neighbours 1 Fe at 2.47 Å, 3 Nb at 2.62–2.76 Å
Se ×1; neighbours 1 V at 2.59 Å, 3 Nb at 2.62–2.72 Å
Se ×1; neighbours 1 V at 2.60 Å, 3 Nb at 2.63–2.72 Å
Se ×1; neighbours 3 Nb at 2.62–2.74 Å, 1 V at 2.65 Å
Se ×1; neighbours 1 Se at 2.35 Å, 2 Nb at 2.63 Å
Se ×1; neighbours 1 Se at 2.34 Å, 2 Nb at 2.64 Å
Se ×1; neighbours 1 Se at 2.35 Å, 2 Nb at 2.64 Å
Se ×1; neighbours 1 Se at 2.34 Å, 2 Nb at 2.64 Å
Se ×1; neighbours 2 Fe at 2.45 Å, 1 Nb at 2.69 Å
Se ×1; neighbours 2 V at 2.56 Å, 1 Nb at 2.71 Å
Se ×1; neighbours 2 V at 2.56 Å, 1 Nb at 2.71 Å
Se ×1; neighbours 2 V at 2.56 Å, 1 Nb at 2.70 Å
Se ×1; neighbours 1 V at 2.32 Å, 2 Fe at 2.41 Å
Se ×1; neighbours 3 V at 2.42–2.47 Å
Se ×1; neighbours 3 V at 2.43–2.47 Å
Se ×1; neighbours 1 Fe at 2.35 Å, 2 V at 2.46 Å
Volume 582.6 Å³ per formula unit, formation energy -476 kcal/mol


Crystal structures (±0.05 eV/atom)

Fe2Nb5VSe20
Space group Pm (No. 6), 28 atoms in the conventional cell
Cell: a = 9.189 Å, b = 3.470 Å, c = 18.506 Å, β = 94.29 °
Nb ×1 at 0.4089 0.5000 0.6869; neighbours 8 Se at 2.63–2.76 Å
Nb ×1 at 0.9073 0.5000 0.1829; neighbours 8 Se at 2.63–2.76 Å
Nb ×1 at 0.0957 0.0000 0.8199; neighbours 8 Se at 2.62–2.72 Å
Nb ×1 at 0.5958 0.0000 0.3168; neighbours 8 Se at 2.62–2.72 Å
Nb ×1 at 0.0874 0.0000 0.5420; neighbours 6 Se at 2.42–2.75 Å
V ×1 at 0.5885 0.0000 0.0440; neighbours 6 Se at 2.32–2.65 Å
Fe ×1 at 0.4029 0.5000 0.9520; neighbours 6 Se at 2.35–2.46 Å
Fe ×1 at 0.9041 0.5000 0.4487; neighbours 6 Se at 2.40–2.47 Å
Se ×1 at 0.5816 0.0000 0.6265; neighbours 1 Se at 2.34 Å, 2 Nb at 2.65 Å
Se ×1 at 0.0776 0.0000 0.1209; neighbours 1 Se at 2.34 Å, 2 Nb at 2.65 Å
Se ×1 at 0.9201 0.5000 0.8797; neighbours 1 Se at 2.34 Å, 2 Nb at 2.66 Å
Se ×1 at 0.4229 0.5000 0.3776; neighbours 1 Se at 2.34 Å, 2 Nb at 2.66 Å
Se ×1 at 0.1940 0.0000 0.6849; neighbours 4 Nb at 2.63–2.75 Å
Se ×1 at 0.6927 0.0000 0.1813; neighbours 3 Nb at 2.63–2.72 Å, 1 V at 2.65 Å
Se ×1 at 0.3097 0.5000 0.8237; neighbours 1 Fe at 2.46 Å, 3 Nb at 2.62–2.76 Å
Se ×1 at 0.8096 0.5000 0.3203; neighbours 1 Fe at 2.47 Å, 3 Nb at 2.62–2.76 Å
Se ×1 at 0.5912 0.0000 0.7530; neighbours 1 Se at 2.34 Å, 2 Nb at 2.65 Å
Se ×1 at 0.0911 0.0000 0.2476; neighbours 1 Se at 2.34 Å, 2 Nb at 2.64 Å
Se ×1 at 0.9159 0.5000 0.7530; neighbours 1 Se at 2.34 Å, 2 Nb at 2.64 Å
Se ×1 at 0.4144 0.5000 0.2508; neighbours 1 Se at 2.34 Å, 2 Nb at 2.64 Å
Se ×1 at 0.3052 0.5000 0.5451; neighbours 3 Nb at 2.65–2.72 Å
Se ×1 at 0.7947 0.5000 0.0439; neighbours 2 V at 2.57 Å, 1 Nb at 2.70 Å
Se ×1 at 0.2156 0.0000 0.9571; neighbours 2 Fe at 2.45 Å, 1 Nb at 2.69 Å
Se ×1 at 0.7160 0.0000 0.4543; neighbours 2 Fe at 2.46 Å, 1 Nb at 2.70 Å
Se ×1 at 0.9050 0.5000 0.5785; neighbours 1 Fe at 2.40 Å, 2 Nb at 2.54 Å
Se ×1 at 0.4175 0.5000 0.0792; neighbours 1 Fe at 2.35 Å, 2 V at 2.46 Å
Se ×1 at 0.5673 0.0000 0.9182; neighbours 1 V at 2.32 Å, 2 Fe at 2.41 Å
Se ×1 at 0.0673 0.0000 0.4110; neighbours 1 Nb at 2.42 Å, 2 Fe at 2.43 Å
Volume 588.4 Å³ per formula unit, formation energy −0.706 eV/atom

NbFeSi
Space group Cmcm (No. 63), 12 atoms in the conventional cell
Cell: a = 3.642 Å, b = 9.134 Å, c = 4.905 Å
Nb ×4 at 0.0000 0.7099 0.7500; neighbours 5 Si at 2.60–2.71 Å, 6 Fe at 2.91 Å, 6 Nb at 3.14–3.64 Å
Fe ×4 at 0.0000 0.0000 0.5000; neighbours 4 Si at 2.33 Å, 2 Fe at 2.45 Å, 6 Nb at 2.91 Å
Si ×4 at 0.0000 0.5868 0.2500; neighbours 4 Fe at 2.33 Å, 5 Nb at 2.60–2.71 Å
Volume 40.8 Å³ per formula unit, formation energy −0.550 eV/atom